## Crystal structures (calculated, ±0.03 eV per atom)

### LaLuO3
Space group Pnma (No. 62), 20 atoms in the conventional cell
Cell: a = 6.004 Å, b = 8.337 Å, c = 5.797 Å
La ×4 at 0.9482 0.2500 0.5150
Lu ×4 at 0.0000 0.0000 0.0000
O ×8 at 0.3030 0.5638 0.1951
O ×4 at 0.4486 0.7500 0.6202
Volume 72.5 Å³ per formula unit, formation energy -19.29 eV per formula unit

### La3LuSe6
Space group Pnnm (No. 58), 40 atoms in the conventional cell
Cell: a = 14.618 Å, b = 17.589 Å, c = 4.151 Å
La ×4 at 0.7518 0.8996 0.5000
La ×4 at 0.4510 0.2815 0.5000
La ×4 at 0.8191 0.6511 0.0000
Lu ×2 at 0.0000 0.5000 0.5000
Lu ×2 at 0.0000 0.0000 0.5000
Se ×4 at 0.8135 0.2894 0.5000
Se ×4 at 0.0908 0.0783 0.0000
Se ×4 at 0.1048 0.2447 0.5000
Se ×4 at 0.8751 0.1102 0.5000
Se ×4 at 0.1876 0.4772 0.5000
Se ×4 at 0.4761 0.1050 0.5000
Volume 266.9 Å³ per formula unit, formation energy -22.80 eV per formula unit

* * *

## Crystal structure (±1.2 kcal/mol per atom)

### MgLa3
Space group Pmm2 (No. 25), 4 atoms in the conventional cell
Cell: a = 3.744 Å, b = 5.852 Å, c = 6.116 Å
La ×1 at 0.5000 0.0000 0.9951; neighbours 10 La at 3.40–3.77 Å, 2 Mg at 3.64 Å
La ×1 at 0.0000 0.0000 0.4598; neighbours 10 La at 3.40–4.68 Å, 4 Mg at 3.54 Å
La ×1 at 0.0000 0.5000 0.8634; neighbours 4 Mg at 3.51–3.66 Å, 10 La at 3.57–4.68 Å
Mg ×1 at 0.5000 0.5000 0.3484; neighbours 10 La at 3.51–3.66 Å
Volume 134.0 Å³ per formula unit, formation energy -1 kcal/mol